## Crystal structures (computed, ±0.05 eV per atom)

### Li
Space group Fmmm (No. 69), 4 atoms in the conventional cell
Cell: a = 4.301 Å, b = 4.330 Å, c = 4.386 Å
Li ×4 at 0.0000 0.5000 0.0000
Volume 20.4 Å³ per formula unit, formation energy 0.00 eV per formula unit

### Mg6YSb
Space group Amm2 (No. 38), 16 atoms in the conventional cell
Cell: a = 5.282 Å, b = 6.182 Å, c = 11.605 Å
Y ×2 at 0.0000 0.0000 0.1752
Mg ×4 at 0.0000 0.2493 0.4222
Mg ×4 at 0.5000 0.7540 0.0729
Mg ×2 at 0.5000 0.0000 0.3383
Mg ×2 at 0.5000 0.5000 0.3284
Sb ×2 at 0.0000 0.5000 0.1680
Volume 189.5 Å³ per formula unit, formation energy -1.33 eV per formula unit

---

## Crystal structures (±0.9 kcal/mol per atom)

BaTbNdFeO6
Space group R3 (No. 146), 30 atoms in the conventional cell
Cell: a = 5.742 Å, c = 14.484 Å
Ba ×3 at 0.6667 0.3333 0.0877; neighbours 12 O at 2.63–3.13 Å
Tb ×3 at 0.3333 0.6667 0.1704; neighbours 6 O at 2.13–2.17 Å
Nd ×3 at 0.0000 0.0000 0.2771; neighbours 6 O at 2.36–2.48 Å
Fe ×3 at 0.0000 0.0000 0.0012; neighbours 6 O at 2.00–2.10 Å
O ×9 at 0.4110 0.0107 0.2492; neighbours 1 Fe at 2.10 Å, 1 Tb at 2.13 Å, 1 Nd at 2.36 Å, 2 Ba at 2.89–3.07 Å
O ×9 at 0.2135 0.3407 0.0720; neighbours 1 Fe at 2.00 Å, 1 Tb at 2.17 Å, 1 Nd at 2.48 Å, 2 Ba at 2.63–3.13 Å
Volume 137.8 Å³ per formula unit, formation energy -688 kcal/mol
Same arrangement of atoms: SrMnFeBiO6, SrFeBiTiO6, ZnEuBiNbO6, EuCrBiZrO6

---

CaNdFeO4
Space group Cmc2_1 (No. 36), 28 atoms in the conventional cell
Cell: a = 5.355 Å, b = 11.941 Å, c = 5.526 Å
Ca ×4 at 0.5000 0.8948 0.5152; neighbours 8 O at 2.25–2.72 Å
Nd ×4 at 0.5000 0.6100 0.4823; neighbours 9 O at 2.24–3.25 Å
Fe ×4 at 0.0000 0.7453 0.4975; neighbours 6 O at 1.93–2.19 Å
O ×4 at 0.0000 0.5794 0.4371; neighbours 1 Fe at 2.01 Å, 2 Ca at 2.25–2.35 Å, 2 Nd at 2.71 Å
O ×4 at 0.0000 0.9261 0.5652; neighbours 1 Fe at 2.19 Å, 3 Nd at 2.24–3.25 Å, 2 Ca at 2.72 Å
O ×8 at 0.2488 0.7308 0.7513; neighbours 2 Fe at 1.93 Å, 2 Nd at 2.47–2.65 Å, 2 Ca at 2.48–2.71 Å
Volume 88.3 Å³ per formula unit, formation energy -468 kcal/mol

---

UF3
Space group P6_3cm (No. 185), 24 atoms in the conventional cell
Cell: a = 7.148 Å, c = 7.291 Å
U ×6 at 0.3269 0.0000 0.7488; neighbours 11 F at 2.39–3.06 Å
F ×6 at 0.6255 0.0000 0.9178; neighbours 4 U at 2.44–2.81 Å
F ×2 at 0.0000 0.0000 0.3204; neighbours 3 U at 2.39 Å
F ×4 at 0.3333 0.6667 0.2033; neighbours 3 U at 2.43 Å
F ×6 at 0.2806 0.0000 0.0798; neighbours 4 U at 2.44–3.06 Å
Volume 53.8 Å³ per formula unit, formation energy -360 kcal/mol
Same arrangement of atoms: NdF3, YH3, LaF3

---

CdGa2O4
Space group Pnma (No. 62), 28 atoms in the conventional cell
Cell: a = 9.070 Å, b = 2.949 Å, c = 10.525 Å
Cd ×4 at 0.7429 0.2500 0.3466; neighbours 8 O at 2.31–2.56 Å
Ga ×4 at 0.5832 0.2500 0.6051; neighbours 6 O at 1.95–2.02 Å
Ga ×4 at 0.5643 0.2500 0.1132; neighbours 6 O at 1.94–2.04 Å
O ×4 at 0.5290 0.7500 0.7167; neighbours 3 Ga at 1.95–1.98 Å, 2 Cd at 2.48–2.56 Å
O ×4 at 0.5823 0.2500 0.9291; neighbours 3 Ga at 1.94–2.04 Å, 2 Cd at 2.33 Å
O ×4 at 0.6167 0.7500 0.4765; neighbours 3 Ga at 2.01–2.02 Å, 2 Cd at 2.31 Å
O ×4 at 0.7042 0.7500 0.1605; neighbours 3 Ga at 2.01 Å, 2 Cd at 2.48 Å
Volume 70.4 Å³ per formula unit, formation energy -319 kcal/mol